Lowest-energy products of mixtures of solids, 0 K (computed)

PmN + GdN: no products of lower energy found
TbI3 + 3 Li -> Tb + 3 LiI   −57 ± 3 kcal/mol
RbI + Eu: no products of lower energy found

---

PmN + Sr3N2: no products of lower energy found
LuCl3 + GdCl3: no products of lower energy found
7 PaCl5 + 3 Nb = Nb3Cl7 + 7 PaCl4   -6.25 ± 0.8 eV
Ta2O5 + Tc: no products of lower energy found

---

PmN + P3N5: no products of lower energy found

2 CCl3 + 3 Cd → 2 C + 3 CdCl2
Formation energies (kJ/mol): CCl3 -110.5; Cd 0.0; C 0.0; CdCl2 -394.3.
ΔE = 2×(0.0) + 3×(-394.3) − 2×(-110.5) − 3×(0.0) ≈ -962 ± 20 kJ/mol

TcI4 + NiI2: no products of lower energy found

---

Polymorphs of Pm3Nd (±0.6 kcal/mol)

1) I4/mmm, 129.6 Å³ per formula unit, energy above the lowest 0.0 kcal/mol
   Pm: 4 Nd at 3.58 Å, 8 Pm at 3.58 Å
   Pm: 8 Pm at 3.58 Å, 4 Nd at 3.58 Å
   Nd: 12 Pm at 3.58 Å
2) P6_3/mmc, 131.4 Å³ per formula unit, energy above the lowest 0.0 kcal/mol
   Pm: 8 Pm at 3.58–3.62 Å, 4 Nd at 3.58–3.61 Å
   Nd: 12 Pm at 3.58–3.61 Å

---

Polymorphs of PmNd3 (±7 meV/atom)

1) I4/mmm, 130.9 Å³ per formula unit, energy above the lowest 0 meV/atom; a = 5.080 Å, c = 10.142 Å
   Pm (0.000, 0.000, 0.000): 12 Nd at 3.59 Å
   Nd (0.000, 0.500, 0.250): 8 Nd at 3.59 Å, 4 Pm at 3.59 Å
   Nd (0.000, 0.000, 0.500): 8 Nd at 3.59 Å, 4 Pm at 3.59 Å

2) Pm-3m, 130.6 Å³ per formula unit, energy above the lowest 0 meV/atom; a = 5.074 Å
   Pm (0.000, 0.000, 0.000): 12 Nd at 3.59 Å
   Nd (0.000, 0.500, 0.500): 8 Nd at 3.59 Å, 4 Pm at 3.59 Å

3) P6_3/mmc, 132.7 Å³ per formula unit, energy above the lowest 2 meV/atom; a = 7.248 Å, c = 5.832 Å
   Pm (0.333, 0.667, 0.750): 12 Nd at 3.59–3.62 Å
   Nd (0.167, 0.334, 0.250): 4 Pm at 3.59–3.62 Å, 8 Nd at 3.59–3.63 Å

---

Lowest-energy products of mixtures of solids, 0 K

Pm2O3 + W: no products of lower energy found
3 Ta3N5 + Li3N -> 2 N2 + 3 LiTa3N4   -3.66 ± 2 eV
HgO + Au2O3: no products of lower energy found
3 RuTe2 + 4 Pu -> 3 Ru + 2 Pu2Te3   -10.54 ± 0.5 eV
2 Rb2O + Cu -> Rb + Rb3CuO2   -0.54 ± 0.14 eV
20 FeBr3 + 12 Ta -> 5 Fe + 15 FeBr2 + 6 Ta2Br5   -26.92 ± 0.8 eV